Polymorphs of Sr2MgCrO4 (computed, machine-learned potential, ±7 meV/atom)

a) Pm, 107.6 Å³ per formula unit, energy above the lowest 0 meV/atom
   Sr: 7 O at 2.47–2.67 Å
   Sr: 7 O at 2.46–2.80 Å
   Mg: 5 O at 2.00–2.10 Å
   Cr: 5 O at 2.01–2.34 Å
   O: 1 Cr at 2.04 Å, 5 Sr at 2.47–2.68 Å
   O: 1 Mg at 2.04 Å, 5 Sr at 2.46–2.65 Å
   O: 2 Cr at 2.01 Å, 2 Mg at 2.10 Å, 2 Sr at 2.72–2.80 Å
   O: 2 Mg at 2.00 Å, 2 Cr at 2.08–2.34 Å, 2 Sr at 2.58–2.67 Å

b) P4/mmm, 109.4 Å³ per formula unit, energy above the lowest 72 meV/atom
   Sr: 8 O at 2.60–2.65 Å
   Mg: 4 O at 2.01 Å
   Cr: 4 O at 2.01 Å
   O: 2 Mg at 2.01 Å, 4 Sr at 2.60 Å
   O: 2 Cr at 2.01 Å, 4 Sr at 2.65 Å